# Relaxed crystal structures (calculated, ±5 kJ/mol per atom)

### Cu3Ga3SiSe8
Space group P-4 (No. 81), 15 atoms in the conventional cell
Cell: a = 5.590 Å, c = 10.583 Å
Ga ×2 at 0.5000 0.0000 0.7592; neighbours 4 Se at 2.41 Å
Ga ×1 at 0.5000 0.5000 0.5000; neighbours 4 Se at 2.40 Å
Cu ×2 at 0.0000 0.5000 0.7629; neighbours 4 Se at 2.41 Å
Cu ×1 at 0.0000 0.0000 0.5000; neighbours 4 Se at 2.42 Å
Si ×1 at 0.0000 0.0000 0.0000; neighbours 4 Se at 2.28 Å
Se ×4 at 0.7483 0.2483 0.8921; neighbours 1 Si at 2.28 Å, 1 Cu at 2.41 Å, 1 Ga at 2.41 Å
Se ×4 at 0.2518 0.7501 0.3696; neighbours 2 Ga at 2.40 Å, 2 Cu at 2.42 Å
Volume 330.6 Å³ per formula unit, formation energy −907 kJ/mol

### Nb3O7F
Space group C2 (No. 5), 22 atoms in the conventional cell
Cell: a = 20.227 Å, b = 3.882 Å, c = 4.019 Å, β = 90.34 °
Nb ×4 at 0.1865 0.9858 0.5780; neighbours 6 O at 1.76–2.26 Å
Nb ×2 at 0.5000 0.5640 0.5000; neighbours 4 O at 1.76–2.12 Å, 2 F at 2.02 Å
O ×4 at 0.0938 0.9938 0.5069; neighbours 2 Nb at 1.90–1.92 Å
O ×4 at 0.1866 0.9854 0.0159; neighbours 2 Nb at 1.76–2.26 Å
O ×4 at 0.2092 0.4864 0.5100; neighbours 3 Nb at 2.01–2.14 Å
O ×2 at 0.0000 0.5170 0.5000; neighbours 2 Nb at 1.76–2.12 Å
F ×2 at 0.5000 0.5162 0.0000; neighbours 2 Nb at 2.02 Å
Volume 157.8 Å³ per formula unit, formation energy −3024 kJ/mol

### Ca2Mg
Space group P-62m (No. 189), 6 atoms in the conventional cell
Cell: a = 6.484 Å, c = 5.888 Å
Ca ×3 at 0.0000 0.6500 0.5000; neighbours 4 Mg at 3.62 Å, 8 Ca at 3.65–3.93 Å
Ca ×1 at 0.0000 0.0000 0.0000; neighbours 6 Ca at 3.72 Å, 6 Mg at 3.74 Å
Mg ×2 at 0.6667 0.3333 0.0000; neighbours 9 Ca at 3.62–3.74 Å
Volume 107.2 Å³ per formula unit, formation energy 11 kJ/mol